PrNdO2 polymorphs (calculated, ±3 kJ/mol)

A) I4_1/amd, 61.6 Å³ per formula unit, energy above the lowest 0.7 kJ/mol
   Pr: 6 O at 2.49 Å
   Nd: 6 O at 2.48 Å
   O: 3 Nd at 2.48 Å, 3 Pr at 2.49 Å
B) R-3m, 61.6 Å³ per formula unit, energy above the lowest 0.0 kJ/mol
   Pr: 6 O at 2.51 Å
   Nd: 6 O at 2.47 Å
   O: 3 Nd at 2.47 Å, 3 Pr at 2.51 Å


Isostructural PrNi2J2, J = Si, Ge and Sn, I4/mmm (No. 139) (±1.2 kcal/mol per atom)

| compound | a (Å) | c (Å) | J–Ni distance (Å) | energy of formation (kcal/mol) |
| --- | --- | --- | --- | --- |
| PrNi2Si2 | 4.032 | 9.615 | 2.33 | -95 |
| PrNi2Ge2 | 4.106 | 9.850 | 2.37 | -90 |
| PrNi2Sn2 | 4.369 | 10.419 | 2.49 | -71 |


MgNi2Pr2O6 polymorphs (±7 kJ/mol)

1) P1, 145.5 Å³ per formula unit, energy above the lowest 121.3 kJ/mol
   Pr: 6 O at 2.30–2.47 Å
   Mg: 3 O at 1.91 Å
   Ni: 3 to 6 O at 1.87–2.17 Å
   O: 1 to 2 Ni at 1.87–2.17 Å, 2 Pr at 2.30–2.47 Å, 0 to 1 Mg at 1.91 Å
2) P-1, 131.0 Å³ per formula unit, energy above the lowest 0.0 kJ/mol
   Pr: 8 O at 2.24–3.07 Å
   Mg: 6 O at 1.96–2.14 Å
   Ni: 4 to 6 O at 1.91–2.15 Å
   O: 1 to 2 Ni at 1.91–2.15 Å, 1 Mg at 1.96–2.14 Å, 2 to 3 Pr at 2.24–3.07 Å


Relaxed crystal structures (±0.05 eV per atom)

Pr3Ni7P5
Space group Pm (No. 6), 60 atoms in the conventional cell
Cell: a = 16.492 Å, b = 3.873 Å, c = 16.509 Å, β = 119.90 °
Pr ×1 at 0.6474 0.0000 0.8805; neighbours 8 P at 2.92–3.63 Å, 9 Ni at 2.99–3.11 Å, 4 Pr at 3.87–3.98 Å
Pr ×1 at 0.2340 0.0000 0.3535; neighbours 8 P at 2.92–3.64 Å, 9 Ni at 3.00–3.10 Å, 4 Pr at 3.87–3.98 Å
Pr ×1 at 0.1201 0.0000 0.7642; neighbours 8 P at 2.95–3.74 Å, 10 Ni at 2.97–3.15 Å, 4 Pr at 3.87–3.94 Å
Pr ×1 at 0.3535 0.5000 0.1205; neighbours 8 P at 2.95–3.68 Å, 10 Ni at 2.98–3.11 Å, 4 Pr at 3.87–3.97 Å
Pr ×1 at 0.7661 0.5000 0.6478; neighbours 8 P at 2.99–3.69 Å, 10 Ni at 3.01–3.10 Å, 4 Pr at 3.87–3.98 Å
Pr ×1 at 0.8810 0.5000 0.2327; neighbours 10 Ni at 2.97–3.11 Å, 8 P at 2.99–3.68 Å, 4 Pr at 3.87–3.98 Å
Pr ×1 at 0.4417 0.0000 0.6172; neighbours 7 P at 2.97–3.61 Å, 8 Ni at 3.00–3.13 Å, 6 Pr at 3.87–3.99 Å
Pr ×1 at 0.1759 0.0000 0.5586; neighbours 7 P at 2.96–3.62 Å, 8 Ni at 3.00–3.14 Å, 6 Pr at 3.87–4.00 Å
Pr ×1 at 0.3833 0.0000 0.8245; neighbours 7 P at 2.97–3.61 Å, 8 Ni at 3.00–3.13 Å, 6 Pr at 3.87–4.00 Å
Pr ×1 at 0.5590 0.5000 0.3834; neighbours 7 P at 2.98–3.60 Å, 8 Ni at 3.00–3.09 Å, 6 Pr at 3.87–4.00 Å
Pr ×1 at 0.8243 0.5000 0.4407; neighbours 7 P at 2.98–3.60 Å, 8 Ni at 3.00–3.11 Å, 6 Pr at 3.87–4.00 Å
Pr ×1 at 0.6167 0.5000 0.1751; neighbours 7 P at 2.98–3.60 Å, 8 Ni at 3.00–3.09 Å, 6 Pr at 3.87–4.00 Å
Ni ×1 at 0.8290 0.0000 0.0666; neighbours 4 P at 2.31–2.39 Å, 4 Ni at 2.58–2.77 Å, 3 Pr at 3.04–3.11 Å
Ni ×1 at 0.2384 0.0000 0.1720; neighbours 4 P at 2.27–2.39 Å, 4 Ni at 2.64–2.78 Å, 3 Pr at 3.03–3.11 Å
Ni ×1 at 0.9261 0.0000 0.7524; neighbours 4 P at 2.29–2.37 Å, 5 Ni at 2.44–2.71 Å, 3 Pr at 3.02–3.11 Å
Ni ×1 at 0.1734 0.5000 0.9255; neighbours 4 P at 2.26–2.38 Å, 5 Ni at 2.43–2.70 Å, 3 Pr at 3.05–3.11 Å
Ni ×1 at 0.7526 0.5000 0.8252; neighbours 4 P at 2.28–2.34 Å, 3 Ni at 2.44–2.68 Å, 3 Pr at 3.03–3.05 Å
Ni ×1 at 0.0744 0.5000 0.2493; neighbours 4 P at 2.27–2.35 Å, 3 Ni at 2.42–2.68 Å, 3 Pr at 3.02–3.06 Å
Ni ×1 at 0.6586 0.0000 0.7007; neighbours 4 P at 2.31–2.37 Å, 4 Ni at 2.68–2.82 Å, 4 Pr at 3.03–3.13 Å
Ni ×1 at 0.0419 0.0000 0.3415; neighbours 4 P at 2.32–2.37 Å, 4 Ni at 2.68–2.80 Å, 4 Pr at 3.04–3.14 Å
Ni ×1 at 0.3007 0.0000 0.9587; neighbours 4 P at 2.32–2.36 Å, 4 Ni at 2.70–2.80 Å, 4 Pr at 3.05–3.13 Å
Ni ×1 at 0.3451 0.5000 0.3024; neighbours 4 P at 2.29–2.35 Å, 4 Ni at 2.78–2.79 Å, 4 Pr at 3.06–3.09 Å
Ni ×1 at 0.9579 0.5000 0.6563; neighbours 4 P at 2.31–2.36 Å, 4 Ni at 2.71–2.79 Å, 4 Pr at 3.05–3.11 Å
Ni ×1 at 0.6986 0.5000 0.0426; neighbours 4 P at 2.29–2.35 Å, 4 Ni at 2.77–2.80 Å, 4 Pr at 3.06–3.09 Å
Ni ×1 at 0.7734 0.0000 0.2819; neighbours 3 P at 2.27–2.30 Å, 6 Pr at 3.00–3.02 Å
Ni ×1 at 0.5087 0.0000 0.2264; neighbours 3 P at 2.27–2.30 Å, 6 Pr at 2.98–3.02 Å
Ni ×1 at 0.7169 0.0000 0.4901; neighbours 3 P at 2.27–2.30 Å, 6 Pr at 3.00 Å
Ni ×1 at 0.2264 0.5000 0.7164; neighbours 3 P at 2.28–2.29 Å, 6 Pr at 2.97–3.01 Å
Ni ×1 at 0.4910 0.5000 0.7740; neighbours 3 P at 2.27–2.30 Å, 6 Pr at 2.99–3.01 Å
Ni ×1 at 0.2836 0.5000 0.5098; neighbours 3 P at 2.26–2.30 Å, 6 Pr at 3.00–3.01 Å
Ni ×1 at 0.5640 0.0000 0.0127; neighbours 4 P at 2.30–2.34 Å, 4 Ni at 2.75–2.80 Å, 4 Pr at 3.05–3.11 Å
Ni ×1 at 0.4490 0.0000 0.4363; neighbours 4 P at 2.29–2.34 Å, 4 Ni at 2.75–2.79 Å, 4 Pr at 3.05–3.10 Å
Ni ×1 at 0.9865 0.0000 0.5515; neighbours 4 P at 2.30–2.35 Å, 4 Ni at 2.77–2.79 Å, 4 Pr at 3.06–3.08 Å
Ni ×1 at 0.4350 0.5000 0.9870; neighbours 4 P at 2.30–2.35 Å, 4 Ni at 2.75–2.80 Å, 4 Pr at 3.06–3.10 Å
Ni ×1 at 0.5519 0.5000 0.5649; neighbours 4 P at 2.30–2.34 Å, 4 Ni at 2.75–2.82 Å, 4 Pr at 3.06–3.09 Å
Ni ×1 at 0.0131 0.5000 0.4468; neighbours 4 P at 2.30–2.35 Å, 4 Ni at 2.77–2.80 Å, 4 Pr at 3.06–3.09 Å
Ni ×1 at 0.0543 0.0000 0.9138; neighbours 3 P at 2.16–2.39 Å, 7 Ni at 2.44–2.81 Å, 1 Pr at 3.15 Å
Ni ×1 at 0.1420 0.5000 0.0548; neighbours 3 P at 2.19–2.36 Å, 5 Ni at 2.43–2.81 Å, 1 Pr at 3.09 Å
Ni ×1 at 0.9144 0.5000 0.8588; neighbours 3 P at 2.16–2.36 Å, 5 Ni at 2.44–2.79 Å, 1 Pr at 3.10 Å
Ni ×1 at 0.9428 0.5000 0.0919; neighbours 3 P at 2.18–2.32 Å, 3 Ni at 2.42–2.58 Å, 1 Pr at 2.97 Å
P ×1 at 0.6663 0.0000 0.3327; neighbours 3 Ni at 2.30 Å, 6 Pr at 3.01 Å
P ×1 at 0.3338 0.5000 0.6669; neighbours 3 Ni at 2.29 Å, 6 Pr at 3.01 Å
P ×1 at 0.9858 0.0000 0.1806; neighbours 6 Ni at 2.32–2.35 Å, 3 Pr at 2.99–3.64 Å
P ×1 at 0.2005 0.0000 0.0198; neighbours 7 Ni at 2.16–2.38 Å, 3 Pr at 2.95–3.74 Å
P ×1 at 0.8202 0.0000 0.8057; neighbours 6 Ni at 2.31–2.36 Å, 3 Pr at 3.00–3.63 Å
P ×1 at 0.0194 0.5000 0.8169; neighbours 7 Ni at 2.16–2.39 Å, 3 Pr at 2.95–3.69 Å
P ×1 at 0.7975 0.5000 0.9803; neighbours 5 Ni at 2.18–2.32 Å, 3 Pr at 2.92–3.68 Å
P ×1 at 0.1837 0.5000 0.2031; neighbours 5 Ni at 2.19–2.33 Å, 3 Pr at 2.92–3.68 Å
P ×1 at 0.9284 0.0000 0.3893; neighbours 5 Ni at 2.27–2.37 Å, 5 Pr at 2.98–3.62 Å
P ×1 at 0.4611 0.0000 0.0714; neighbours 5 Ni at 2.27–2.36 Å, 5 Pr at 2.98–3.61 Å
P ×1 at 0.6105 0.0000 0.5391; neighbours 5 Ni at 2.27–2.37 Å, 5 Pr at 2.98–3.61 Å
P ×1 at 0.0710 0.5000 0.6086; neighbours 5 Ni at 2.28–2.36 Å, 5 Pr at 2.97–3.60 Å
P ×1 at 0.5391 0.5000 0.9288; neighbours 5 Ni at 2.27–2.35 Å, 5 Pr at 2.98–3.60 Å
P ×1 at 0.3903 0.5000 0.4616; neighbours 5 Ni at 2.26–2.35 Å, 5 Pr at 2.98–3.60 Å
P ×1 at 0.7232 0.0000 0.1258; neighbours 5 Ni at 2.28–2.39 Å, 5 Pr at 2.99–3.59 Å
P ×1 at 0.4034 0.0000 0.2776; neighbours 5 Ni at 2.28–2.39 Å, 5 Pr at 2.99–3.59 Å
P ×1 at 0.8722 0.0000 0.5951; neighbours 5 Ni at 2.27–2.33 Å, 5 Pr at 2.98–3.62 Å
P ×1 at 0.2772 0.5000 0.8724; neighbours 5 Ni at 2.28–2.33 Å, 5 Pr at 2.97–3.64 Å
P ×1 at 0.5954 0.5000 0.7224; neighbours 5 Ni at 2.27–2.33 Å, 5 Pr at 2.97–3.59 Å
P ×1 at 0.1281 0.5000 0.4053; neighbours 5 Ni at 2.27–2.32 Å, 5 Pr at 2.96–3.63 Å
Volume 228.5 Å³ per formula unit, formation energy -15.08 eV per formula unit

---

SrBi3I3O4
Space group I4mm (No. 107), 22 atoms in the conventional cell
Cell: a = 4.001 Å, c = 31.636 Å
Sr ×2 at 0.0000 0.0000 0.3502; neighbours 4 O at 2.47 Å, 4 I at 3.38 Å
Bi ×2 at 0.0000 0.0000 0.0703; neighbours 4 O at 2.31 Å, 4 I at 3.41 Å
Bi ×2 at 0.5000 0.5000 0.4256; neighbours 4 O at 2.21 Å
Bi ×2 at 0.5000 0.5000 0.1465; neighbours 4 O at 2.37 Å, 4 I at 3.30 Å
I ×2 at 0.5000 0.5000 0.0099; neighbours 4 Bi at 3.41 Å
I ×2 at 0.0000 0.0000 0.2002; neighbours 4 Bi at 3.30 Å
I ×2 at 0.5000 0.5000 0.2917; neighbours 4 Sr at 3.38 Å
O ×4 at 0.5000 0.0000 0.1065; neighbours 4 Bi at 2.31–2.37 Å
O ×4 at 0.0000 0.5000 0.3962; neighbours 2 Bi at 2.21 Å, 2 Sr at 2.47 Å
Volume 253.3 Å³ per formula unit, formation energy -15.10 eV per formula unit


Relaxed crystal structures (±0.05 eV/atom)

Ni2PrO6
Space group Pmn2_1 (No. 31), 18 atoms in the conventional cell
Cell: a = 7.223 Å, b = 5.218 Å, c = 5.014 Å
Pr ×2 at 0.5000 0.6918 0.9811
Ni ×4 at 0.7483 0.2420 0.0000
O ×2 at 0.0000 0.2283 0.9014
O ×4 at 0.6987 0.9469 0.8074
O ×4 at 0.3020 0.4463 0.6906
O ×2 at 0.0000 0.7225 0.6110
Volume 94.5 Å³ per formula unit, formation energy -1.329 eV/atom

NaPrNb2O6
Space group Fm-3m (No. 225), 40 atoms in the conventional cell
Cell: a = 7.950 Å
Na ×4 at 0.0000 0.0000 0.0000
Pr ×4 at 0.5000 0.0000 0.0000
Nb ×8 at 0.7500 0.2500 0.2500
O ×24 at 0.7500 0.7500 0.0000
Volume 125.6 Å³ per formula unit, formation energy -2.862 eV/atom
Same arrangement of atoms: BaLaFe2O6, BaSrMo2O6, NaCeNb2O6, KLaNb2O6

EuNi12B6
Space group R-3m (No. 166), 57 atoms in the conventional cell
Cell: a = 9.524 Å, c = 7.376 Å
Eu ×3 at 0.6667 0.3333 0.3333
Ni ×18 at 0.9100 0.8200 0.6324
Ni ×18 at 0.3687 0.0000 0.5000
B ×18 at 0.2867 0.1433 0.3775
Volume 193.2 Å³ per formula unit, formation energy -0.331 eV/atom
Same arrangement of atoms: DyNi12B6, LaFe12B6, TbNi12B6, SrNi12B6


Relaxed crystal structures (±0.05 eV per atom)

### PrCoNi
Space group Imma (No. 74), 12 atoms in the conventional cell
Cell: a = 5.044 Å, b = 5.149 Å, c = 7.365 Å
Pr ×4; neighbours 6 Ni at 2.97–3.06 Å, 6 Co at 3.02 Å, 6 Pr at 3.14–5.04 Å
Co ×4; neighbours 2 Co at 2.52 Å, 4 Ni at 2.58 Å, 6 Pr at 3.02 Å
Ni ×4; neighbours 2 Ni at 2.57 Å, 4 Co at 2.58 Å, 6 Pr at 2.97–3.06 Å
Volume 47.8 Å³ per formula unit, formation energy -0.69 eV per formula unit

---

### PrCo3Ni2
Space group P6/mmm (No. 191), 6 atoms in the conventional cell
Cell: a = 4.913 Å, c = 4.053 Å
Pr ×1; neighbours 6 Ni at 2.84 Å, 12 Co at 3.18 Å, 8 Pr at 4.05–4.91 Å
Co ×3; neighbours 4 Co at 2.46 Å, 4 Ni at 2.47 Å, 4 Pr at 3.18 Å
Ni ×2; neighbours 6 Co at 2.47 Å, 3 Pr at 2.84 Å, 3 Ni at 2.84 Å
Volume 84.7 Å³ per formula unit, formation energy -0.85 eV per formula unit
Same arrangement of atoms: CeCo3Cu2, SmCo3Ni2, LaNi2Cu3


Mixtures of solids and their lowest-energy products at 0 K

Pr2O3 + 3 Ca -> 2 Pr + 3 CaO
Formation energies (kcal/mol): Pr2O3 -430; Ca 0; Pr 0; CaO -152.
ΔE = 2×(0) + 3×(-152) − 1×(-430) − 3×(0) = -26 ± 4 kcal/mol

HgSe + Y2Se3: no products of lower energy found

HCl + UCl6: no products of lower energy found

Ho2S3 + Ir2S3: no products of lower energy found

PrF3 + Tl: no products of lower energy found

Pr2O3 + Y2O3: no products of lower energy found

Mg3N2 + AlN: no products of lower energy found

SbI3 + LuI3: no products of lower energy found

Ta2O5 + TcO2: no products of lower energy found

GaCl3 + EuCl2: no products of lower energy found


Pr2O3 + Pu: no products of lower energy found
Ag2Se + BeSe: no products of lower energy found
3 AsF5 + 5 Ga -> 3 As + 5 GaF3   -1848 ± 40 kJ/mol
SiBr4 + AsBr3: no products of lower energy found
MgF2 + SbF3: no products of lower energy found
DyI3 + Tc: no products of lower energy found
GdN + HoN: no products of lower energy found
11 MnO + 6 Nb -> 8 Mn + Mn3Nb6O11   -284 ± 50 kJ/mol


Pr6O11 polymorphs (±11 kJ/mol)

A) P-1, 241.2 Å³ per formula unit, energy above the lowest 22.6 kJ/mol
   Pr: 6 to 8 O at 2.15–2.67 Å
   O: 4 Pr at 2.15–2.67 Å
B) P2_1/c, 240.0 Å³ per formula unit, energy above the lowest 0.0 kJ/mol
   Pr: 7 to 8 O at 2.17–2.57 Å
   O: 4 Pr at 2.17–2.57 Å


Mixtures of solids and their lowest-energy products at 0 K

Pr2O3 + 2 Nd → 2 Pr + Nd2O3
Formation energies (kcal/mol): Pr2O3 -430; Nd 0; Pr 0; Nd2O3 -432.
ΔE = 2×(0) + 1×(-432) − 1×(-430) − 2×(0) = -2 ± 3 kcal/mol

3 Tl2S + 2 Tm → 6 Tl + Tm2S3
Formation energies (kcal/mol): Tl2S -20.1; Tm 0.0; Tl 0.0; Tm2S3 -272.7.
ΔE = 6×(0.0) + 1×(-272.7) − 3×(-20.1) − 2×(0.0) ≈ -212 ± 9 kcal/mol

HBr + DyBr3: no products of lower energy found

Tm2Se3 + Cr2Se3: no products of lower energy found

Dy2Se3 + Bi: no products of lower energy found

MnI2 + CrI3: no products of lower energy found

AcI3 + TcI4: no products of lower energy found

AgCl + BCl3: no products of lower energy found

Ac2O3 + Nb2O5: no products of lower energy found

TmN + Er: no products of lower energy found